# Crystal structures of KMg6WO8 (calculated, from a machine-learned potential, ±2 kcal/mol)

a) P4/mmm, 166.4 Å³ per formula unit, relative energy 0.0 kcal/mol
   K: 6 O at 2.19–2.40 Å
   Mg: 6 O at 1.94–2.26 Å
   W: 6 O at 2.18 Å
   O: 2 to 6 Mg at 1.94–2.26 Å, 0 to 2 K at 2.19–2.40 Å, 0 to 2 W at 2.18 Å
b) P4/mmm, 169.5 Å³ per formula unit, relative energy 17.8 kcal/mol
   K: 6 O at 2.20–2.36 Å
   Mg: 6 O at 2.07–2.32 Å
   W: 6 O at 2.04–2.20 Å
   O: 0 to 2 W at 2.04–2.20 Å, 4 to 6 Mg at 2.07–2.32 Å, 0 to 2 K at 2.20–2.36 Å

---

# Crystal structures of KMg6YO8

a) P4/mmm, 178.9 Å³ per formula unit, relative energy 27.8 kcal/mol; a = 4.468 Å, c = 8.963 Å
   K: 6 O at 2.23–2.35 Å
   Y: 6 O at 2.13–2.23 Å
   Mg: 6 O at 2.06–2.42 Å
   O: 0 to 2 Y at 2.13–2.23 Å, 4 to 6 Mg at 2.06–2.42 Å, 0 to 2 K at 2.23–2.35 Å

b) P4/mmm, 176.1 Å³ per formula unit, relative energy 0.0 kcal/mol; a = 4.476 Å, c = 8.789 Å
   K: 6 O at 2.24–2.45 Å
   Y: 6 O at 2.24–2.30 Å
   Mg: 6 O at 1.95–2.35 Å
   O: 2 to 6 Mg at 1.95–2.35 Å, 0 to 2 Y at 2.24–2.30 Å, 0 to 2 K at 2.24–2.45 Å

---

# Crystal structures of KMgBiO3 (±4 kJ/mol)

A) R3m, 128.4 Å³ per formula unit, energy above the lowest 35.8 kJ/mol
   K: 9 O at 2.93–3.44 Å
   Mg: 3 O at 1.88 Å
   Bi: 3 O at 2.03 Å
   O: 1 Mg at 1.88 Å, 1 Bi at 2.03 Å, 3 K at 2.93–3.44 Å
B) P1, 123.8 Å³ per formula unit, energy above the lowest 0.0 kJ/mol
   K: 5 O at 2.62–3.18 Å
   Mg: 4 O at 1.99–2.03 Å
   Bi: 4 O at 2.07–2.89 Å
   O: 1 Mg at 1.99 Å, 1 Bi at 2.08 Å, 2 K at 2.62–2.68 Å
   O: 1 Mg at 2.03 Å, 2 Bi at 2.07–2.89 Å, 2 K at 2.64–2.68 Å
   O: 2 Mg at 2.00 Å, 1 Bi at 2.20 Å, 1 K at 3.18 Å

---

# Crystal structures of KMgC2O10 (±9 kJ/mol)

1) P1, 195.8 Å³ per formula unit, relative energy 0.0 kJ/mol; a = 5.075 Å, b = 5.891 Å, c = 6.918 Å, α = 96.1 °, β = 105.7 °, γ = 96.5 °
   K: 9 O at 2.62–3.10 Å
   Mg: 5 O at 1.96–2.12 Å
   C: 3 O at 1.23–1.30 Å
   O: 0 to 1 O at 1.21 Å, 0 to 2 K at 2.62–3.10 Å, 0 to 1 C at 1.23–1.30 Å, 0 to 1 Mg at 1.96–2.12 Å
2) P1, 199.6 Å³ per formula unit, relative energy 1.8 kJ/mol; a = 5.045 Å, b = 5.773 Å, c = 7.314 Å, α = 96.5 °, β = 102.2 °, γ = 103.3 °
   K: 11 O at 2.62–3.33 Å
   Mg: 5 O at 1.95–2.08 Å
   C: 3 O at 1.24–1.29 Å
   O: 0 to 1 O at 1.20 Å, 0 to 2 K at 2.62–3.33 Å, 0 to 1 C at 1.24–1.29 Å, 0 to 1 Mg at 1.95–2.08 Å

---

# Crystal structures of KMgFeP2O8 (±2 kcal/mol)

1) P2_1/c, 164.5 Å³ per formula unit, energy above the lowest 0.0 kcal/mol
   K: 10 O at 2.74–3.47 Å
   Mg: 6 O at 2.00–2.21 Å
   Fe: 5 O at 1.90–2.00 Å
   P: 4 O at 1.52–1.56 Å
   O: 1 P at 1.52–1.56 Å, 0 to 1 Fe at 1.90–2.00 Å, 1 to 2 K at 2.74–3.47 Å, 0 to 2 Mg at 2.00–2.21 Å
2) Cc, 200.2 Å³ per formula unit, energy above the lowest 11.6 kcal/mol
   K: 8 O at 2.66–3.25 Å
   Mg: 4 O at 1.89–1.91 Å
   Fe: 4 O at 1.80–1.89 Å
   P: 4 O at 1.49–1.57 Å
   O: 1 P at 1.49–1.57 Å, 0 to 1 Fe at 1.80–1.89 Å, 0 to 1 Mg at 1.89–1.91 Å, 0 to 2 K at 2.66–3.25 Å

---

# Crystal structures of KMgInMo3O12 (±12 kJ/mol)

A) R3c, 317.3 Å³ per formula unit, energy above the lowest 3.2 kJ/mol; a = 9.488 Å, c = 24.420 Å
   K: 6 O at 2.72–2.77 Å
   Mg: 6 O at 2.08 Å
   In: 6 O at 2.11–2.12 Å
   Mo: 4 O at 1.74–1.78 Å
   O: 1 Mo at 1.74–1.78 Å, 0 to 1 In at 2.11–2.12 Å, 0 to 1 Mg at 2.08 Å, 0 to 1 K at 2.72–2.77 Å

B) R32, 316.2 Å³ per formula unit, energy above the lowest 0.0 kJ/mol; a = 9.480 Å, c = 24.376 Å
   K: 6 O at 2.74 Å
   Mg: 6 O at 2.05–2.08 Å
   In: 6 O at 2.12 Å
   Mo: 4 O at 1.74–1.78 Å
   O: 1 Mo at 1.74–1.78 Å, 0 to 1 Mg at 2.05–2.08 Å, 0 to 1 K at 2.74 Å, 0 to 1 In at 2.12 Å